Relaxed crystal structure (calculated, ±1.5 kcal/mol per atom)

### Ac2NiGe
Space group Fm-3m (No. 225), 16 atoms in the conventional cell
Cell: a = 7.567 Å
Ac ×8 at 0.2500 0.2500 0.2500
Ni ×4 at 0.0000 0.5000 0.0000
Ge ×4 at 0.0000 0.0000 0.0000
Volume 108.3 Å³ per formula unit, formation energy -34 kcal/mol

* * *

Relaxed crystal structures

### Ac2PdGe
Space group Fm-3m (No. 225), 16 atoms in the conventional cell
Cell: a = 7.632 Å
Ac ×8 at 0.7500 0.7500 0.7500
Ge ×4 at 0.5000 0.5000 0.5000
Pd ×4 at 0.0000 0.0000 0.0000
Volume 111.1 Å³ per formula unit, formation energy -63 kcal/mol
Same arrangement of atoms: MgLa2Tl, Lu2PtCu, MgEu2Tl, LiPm2Rh

### Ac2ZnGe
Space group Fm-3m (No. 225), 16 atoms in the conventional cell
Cell: a = 7.713 Å
Ac ×8 at 0.7500 0.7500 0.7500
Zn ×4 at 0.0000 0.0000 0.0000
Ge ×4 at 0.0000 0.5000 0.0000
Volume 114.7 Å³ per formula unit, formation energy -41 kcal/mol
Same arrangement of atoms: Er2AgZn, MgPm2Si, Gd2HgTl, LiSr2Ga